Relaxed crystal structures (computed, from a machine-learned potential, ±0.7 kcal/mol per atom)

### TiGeP2SO12
Space group P1 (No. 1), 102 atoms in the conventional cell
Cell: a = 8.108 Å, b = 8.128 Å, c = 21.695 Å, α = 90.02 °, β = 90.00 °, γ = 119.88 °
Ti: neighbours 6 O at 1.84–2.09 Å
Ge: neighbours 6 O at 1.80–1.98 Å
P: neighbours 4 O at 1.51–1.54 Å
S: neighbours 4 O at 1.45–1.48 Å
O: neighbours 0 to 1 P at 1.51–1.54 Å, 0 to 1 Ti at 1.84–2.09 Å, 0 to 1 S at 1.45–1.48 Å, 0 to 1 Ge at 1.80–1.98 Å
Volume 206.6 Å³ per formula unit, formation energy -901 kcal/mol

### NbP2NCl12
Space group C2/c (No. 15), 64 atoms in the conventional cell
Cell: a = 13.330 Å, b = 8.458 Å, c = 14.843 Å, β = 104.53 °
Nb ×4 at 0.0000 0.0000 0.5000
P ×8 at 0.6135 0.0758 0.7714
N ×4 at 0.5000 0.1346 0.7500
Cl ×8 at 0.5394 0.2284 0.0074
Cl ×8 at 0.1627 0.9414 0.4722
Cl ×8 at 0.2959 0.2178 0.6413
Cl ×8 at 0.6323 0.8625 0.8256
Cl ×8 at 0.0732 0.0196 0.1608
Cl ×8 at 0.6681 0.9296 0.1606
Volume 405.0 Å³ per formula unit, formation energy -380 kcal/mol

### CaSnS3
Space group P-1 (No. 2), 10 atoms in the conventional cell
Cell: a = 6.354 Å, b = 6.409 Å, c = 6.702 Å, α = 89.97 °, β = 63.28 °, γ = 75.73 °
Ca ×2 at 0.6473 0.7049 0.6383
Sn ×1 at 0.0000 0.0000 0.0000
Sn ×1 at 0.0000 0.5000 0.0000
S ×2 at 0.2678 0.6911 0.0710
S ×2 at 0.0877 0.7013 0.6617
S ×2 at 0.6497 0.8475 0.2334
Volume 117.2 Å³ per formula unit, formation energy -129 kcal/mol

### La7SmMn5Fe3O24
Space group P1 (No. 1), 40 atoms in the conventional cell
Cell: a = 7.791 Å, b = 7.818 Å, c = 7.836 Å, α = 90.04 °, β = 90.31 °, γ = 90.09 °
La ×1 at 0.7494 0.2286 0.7629
La ×1 at 0.7486 0.2362 0.2690
La ×1 at 0.2512 0.2730 0.7369
La ×1 at 0.2519 0.2627 0.2328
La ×1 at 0.7488 0.7318 0.2649
La ×1 at 0.2512 0.7630 0.7282
La ×1 at 0.2503 0.7684 0.2356
Sm ×1 at 0.7476 0.7332 0.7780
Mn ×1 at 0.5007 0.9988 0.9984
Mn ×1 at 0.5016 0.9984 0.5004
Mn ×1 at 0.9983 0.5018 0.5011
Mn ×1 at 0.5006 0.5002 0.9999
Mn ×1 at 0.5013 0.5024 0.5018
Fe ×1 at 0.9993 0.9984 0.9987
Fe ×1 at 0.9992 0.9988 0.5008
Fe ×1 at 0.9990 0.4999 0.9996
O ×1 at 0.0358 0.2499 0.9652
O ×1 at 0.9623 0.2552 0.5346
O ×1 at 0.4622 0.2369 0.9633
O ×1 at 0.5442 0.2607 0.5358
O ×1 at 0.9586 0.7483 0.0311
O ×1 at 0.0399 0.7461 0.4638
O ×1 at 0.5431 0.7616 0.0322
O ×1 at 0.4547 0.7412 0.4619
O ×1 at 0.7472 0.0444 0.0297
O ×1 at 0.7508 0.9760 0.4491
O ×1 at 0.2527 0.9548 0.9691
O ×1 at 0.2498 0.0295 0.5501
O ×1 at 0.7491 0.4751 0.9516
O ×1 at 0.7389 0.5588 0.5377
O ×1 at 0.2503 0.5258 0.0439
O ×1 at 0.2614 0.4529 0.4723
O ×1 at 0.9527 0.9586 0.7491
O ×1 at 0.0409 0.0318 0.2495
O ×1 at 0.5487 0.9556 0.7351
O ×1 at 0.4582 0.0348 0.2638
O ×1 at 0.0362 0.5352 0.7448
O ×1 at 0.9605 0.4681 0.2564
O ×1 at 0.4600 0.5370 0.7644
O ×1 at 0.5427 0.4661 0.2367
Volume 477.2 Å³ per formula unit, formation energy -2702 kcal/mol

### Li4Co3Ti2Sn3O16
Space group Cm (No. 8), 56 atoms in the conventional cell
Cell: a = 10.287 Å, b = 5.942 Å, c = 9.411 Å, β = 90.60 °
Li ×2 at 0.6752 0.0000 0.1132
Li ×2 at 0.9776 0.0000 0.0118
Li ×2 at 0.9865 0.0000 0.5001
Li ×2 at 0.3354 0.0000 0.5951
Ti ×2 at 0.6739 0.0000 0.4997
Ti ×2 at 0.3475 0.0000 0.0151
Co ×2 at 0.8311 0.0000 0.7818
Co ×4 at 0.4141 0.7576 0.2860
Sn ×2 at 0.1672 0.0000 0.2863
Sn ×4 at 0.5888 0.7543 0.7861
O ×2 at 0.5155 0.0000 0.6561
O ×2 at 0.6704 0.0000 0.9047
O ×2 at 0.0013 0.0000 0.6867
O ×2 at 0.9898 0.0000 0.1950
O ×2 at 0.1681 0.0000 0.9121
O ×2 at 0.8283 0.0000 0.3952
O ×2 at 0.3411 0.0000 0.3894
O ×2 at 0.4797 0.0000 0.1709
O ×4 at 0.5757 0.7531 0.4031
O ×4 at 0.7373 0.7758 0.6434
O ×4 at 0.2676 0.7763 0.1590
O ×4 at 0.4218 0.7609 0.9118
Volume 287.6 Å³ per formula unit, formation energy -1379 kcal/mol

### GaSiO3
Space group Pm (No. 6), 5 atoms in the conventional cell
Cell: a = 3.381 Å, b = 3.321 Å, c = 4.402 Å, β = 93.38 °
Ga ×1 at 0.9133 0.5000 0.1170
Si ×1 at 0.5083 0.0000 0.5629
O ×1 at 0.5529 0.0000 0.9343
O ×1 at 0.5163 0.5000 0.4444
O ×1 at 0.0091 0.0000 0.4414
Volume 49.3 Å³ per formula unit, formation energy -238 kcal/mol